Relaxed crystal structures (computed, ±0.05 eV per atom)

### RbYN4
Space group P1 (No. 1), 12 atoms in the conventional cell
Cell: a = 3.789 Å, b = 7.083 Å, c = 10.138 Å, α = 92.33 °, β = 90.91 °, γ = 105.08 °
Rb ×1 at 0.1323 0.7360 0.7385
Rb ×1 at 0.8681 0.2660 0.2615
Y ×1 at 0.3370 0.1740 0.5648
Y ×1 at 0.6629 0.8279 0.4351
N ×1 at 0.7683 0.0287 0.6229
N ×1 at 0.2316 0.9732 0.3770
N ×1 at 0.5240 0.5342 0.5588
N ×1 at 0.4760 0.4677 0.4411
N ×1 at 0.3187 0.2078 0.9590
N ×1 at 0.6804 0.7868 0.0395
N ×1 at 0.7767 0.6717 0.0865
N ×1 at 0.2241 0.3259 0.9152
Volume 131.2 Å³ per formula unit, formation energy -2.17 eV per formula unit

### Sr8Fe3N8
Space group C2/m (No. 12), 38 atoms in the conventional cell
Cell: a = 18.685 Å, b = 5.296 Å, c = 7.456 Å, β = 105.94 °
Sr ×4 at 0.4698 0.5000 0.2397
Sr ×4 at 0.1993 0.0000 0.3075
Sr ×4 at 0.0945 0.5000 0.4671
Sr ×4 at 0.3322 0.0000 0.0303
Fe ×4 at 0.1880 0.0000 0.7057
Fe ×2 at 0.0000 0.5000 0.0000
N ×4 at 0.2229 0.5000 0.3314
N ×4 at 0.0276 0.5000 0.7791
N ×4 at 0.3928 0.5000 0.4868
N ×4 at 0.1789 0.0000 0.9321
Volume 354.7 Å³ per formula unit, formation energy -12.23 eV per formula unit

### Pb5P3O12F
Space group P6_3/m (No. 176), 42 atoms in the conventional cell
Cell: a = 9.819 Å, c = 7.356 Å
P ×6 at 0.0326 0.4035 0.7500
Pb ×4 at 0.3333 0.6667 0.0033
Pb ×6 at 0.2481 0.2493 0.7500
O ×6 at 0.4643 0.8780 0.7500
O ×12 at 0.3490 0.2624 0.0816
O ×6 at 0.5147 0.8551 0.2500
F ×2 at 0.0000 0.0000 0.7500
Volume 307.1 Å³ per formula unit, formation energy -43.83 eV per formula unit

### CaS3O10
Space group P2_1/c (No. 14), 56 atoms in the conventional cell
Cell: a = 8.366 Å, b = 9.000 Å, c = 12.813 Å, β = 128.89 °
Ca ×4 at 0.7266 0.2251 0.0235
S ×4 at 0.8514 0.8357 0.0011
S ×4 at 0.4439 0.9245 0.7859
S ×4 at 0.7956 0.6124 0.1381
O ×4 at 0.4921 0.0773 0.8257
O ×4 at 0.8176 0.9360 0.0710
O ×4 at 0.0373 0.8423 0.0198
O ×4 at 0.3329 0.8963 0.6468
O ×4 at 0.8272 0.6720 0.0261
O ×4 at 0.6755 0.8508 0.8472
O ×4 at 0.3814 0.8404 0.8497
O ×4 at 0.8300 0.4578 0.1350
O ×4 at 0.9516 0.6885 0.2592
O ×4 at 0.5904 0.6543 0.0785
Volume 187.7 Å³ per formula unit, formation energy -25.42 eV per formula unit

### Na5Y2Sc2P5SO24
Space group P1 (No. 1), 117 atoms in the conventional cell
Cell: a = 8.969 Å, b = 8.974 Å, c = 22.418 Å, α = 89.96 °, β = 89.65 °, γ = 60.29 °
Na: neighbours 5 to 8 O at 2.29–3.00 Å
Y: neighbours 6 O at 2.14–2.40 Å
Sc: neighbours 6 O at 2.00–2.26 Å
P: neighbours 4 O at 1.51–1.55 Å
S: neighbours 4 O at 1.45–1.48 Å
O: neighbours 0 to 1 S at 1.45–1.48 Å, 0 to 1 Sc at 2.00–2.26 Å, 0 to 1 P at 1.51–1.55 Å, 0 to 3 Na at 2.29–3.00 Å, 0 to 1 Y at 2.14–2.40 Å
Volume 522.4 Å³ per formula unit, formation energy -114.10 eV per formula unit

### Mn12O5F19
Space group P1 (No. 1), 36 atoms in the conventional cell
Cell: a = 4.776 Å, b = 5.751 Å, c = 15.543 Å, α = 90.74 °, β = 90.98 °, γ = 91.16 °
Mn ×1 at 0.0478 0.8100 0.5807
Mn ×1 at 0.9786 0.2091 0.7546
Mn ×1 at 0.9759 0.8416 0.9204
Mn ×1 at 0.9971 0.8202 0.2505
Mn ×1 at 0.0020 0.1398 0.4150
Mn ×1 at 0.0262 0.1588 0.0937
Mn ×1 at 0.5167 0.6286 0.4110
Mn ×1 at 0.5090 0.6441 0.0755
Mn ×1 at 0.4955 0.6815 0.7552
Mn ×1 at 0.5209 0.3643 0.9140
Mn ×1 at 0.4965 0.3671 0.5783
Mn ×1 at 0.4882 0.3300 0.2499
O ×1 at 0.2421 0.1175 0.2054
O ×1 at 0.3140 0.5880 0.5174
O ×1 at 0.7075 0.6121 0.9794
O ×1 at 0.7064 0.4155 0.8171
O ×1 at 0.6996 0.5860 0.3085
F ×1 at 0.2151 0.9164 0.6975
F ×1 at 0.2370 0.8574 0.3666
F ×1 at 0.2413 0.8787 0.0300
F ×1 at 0.2505 0.1362 0.8651
F ×1 at 0.2457 0.1101 0.5287
F ×1 at 0.2405 0.6248 0.8604
F ×1 at 0.2521 0.4188 0.6817
F ×1 at 0.2654 0.3724 0.3572
F ×1 at 0.2764 0.6052 0.1781
F ×1 at 0.2833 0.3783 0.0195
F ×1 at 0.7300 0.6239 0.6394
F ×1 at 0.7424 0.3704 0.4740
F ×1 at 0.7144 0.3790 0.1428
F ×1 at 0.7672 0.9236 0.8070
F ×1 at 0.7825 0.8579 0.4709
F ×1 at 0.7372 0.1505 0.6337
F ×1 at 0.7776 0.1237 0.9792
F ×1 at 0.7703 0.8646 0.1346
F ×1 at 0.7469 0.0937 0.3069
Volume 426.7 Å³ per formula unit, formation energy -95.79 eV per formula unit

### TbI3
Space group P6_3/mmc (No. 194), 8 atoms in the conventional cell
Cell: a = 10.459 Å, c = 3.991 Å
Tb ×2 at 0.3333 0.6667 0.7500
I ×6 at 0.2064 0.4129 0.2500
Volume 189.1 Å³ per formula unit, formation energy -6.01 eV per formula unit

### LaW11O33
Space group P-1 (No. 2), 45 atoms in the conventional cell
Cell: a = 8.507 Å, b = 8.523 Å, c = 9.320 Å, α = 100.48 °, β = 90.01 °, γ = 113.55 °
La ×1 at 0.5000 0.5000 0.0000
W ×2 at 0.7314 0.3117 0.1412
W ×2 at 0.5363 0.8616 0.2323
W ×2 at 0.3557 0.3976 0.3236
W ×2 at 0.1787 0.9496 0.4167
W ×1 at 0.0000 0.5000 0.5000
W ×2 at 0.0851 0.2217 0.9468
O ×2 at 0.2356 0.3240 0.1342
O ×2 at 0.7224 0.8112 0.1323
O ×2 at 0.0459 0.8634 0.2280
O ×2 at 0.8643 0.4098 0.3181
O ×2 at 0.5456 0.3676 0.2213
O ×2 at 0.6362 0.0911 0.1823
O ×2 at 0.6816 0.9557 0.4080
O ×2 at 0.3631 0.9083 0.3191
O ×2 at 0.4575 0.6341 0.2666
O ×2 at 0.1819 0.4539 0.4092
O ×1 at 0.5000 0.5000 0.5000
O ×2 at 0.2723 0.1801 0.3647
O ×1 at 0.0000 0.0000 0.5000
O ×2 at 0.0906 0.7270 0.4557
O ×2 at 0.5891 0.2337 0.9555
O ×2 at 0.0908 0.7266 0.9546
O ×2 at 0.1899 0.4548 0.9119
O ×1 at 0.0000 0.0000 0.0000
Volume 607.1 Å³ per formula unit, formation energy -103.24 eV per formula unit

---

Relaxed crystal structure

### Cr3Ga2N4
Space group C2/c (No. 15), 36 atoms in the conventional cell
Cell: a = 12.589 Å, b = 6.636 Å, c = 5.065 Å, β = 108.35 °
Cr ×8 at 0.0922 0.1151 0.1054; neighbours 4 N at 1.92–2.16 Å, 1 Cr at 2.48 Å
Cr ×4 at 0.5000 0.9061 0.2500; neighbours 6 N at 2.00–2.10 Å, 2 Cr at 2.48 Å
Ga ×8 at 0.3093 0.1344 0.2614; neighbours 3 N at 2.02–2.04 Å
N ×8 at 0.0855 0.1609 0.4864; neighbours 4 Cr at 1.92–2.16 Å, 1 Ga at 2.04 Å
N ×8 at 0.3960 0.0978 0.9883; neighbours 3 Cr at 1.98–2.04 Å, 2 Ga at 2.02 Å
Volume 100.4 Å³ per formula unit, formation energy -1.39 eV per formula unit